## Crystal structures (computed, machine-learned potential, ±0.05 eV/atom)

K2W2O5
Space group P1 (No. 1), 18 atoms in the conventional cell
Cell: a = 5.761 Å, b = 6.329 Å, c = 9.742 Å, α = 90.00 °, β = 73.32 °, γ = 63.02 °
K ×1; neighbours 7 O at 2.53–3.44 Å
K ×1; neighbours 7 O at 2.76–3.43 Å
K ×1; neighbours 6 O at 2.72–3.15 Å
K ×1; neighbours 9 O at 2.58–3.44 Å
W ×1; neighbours 6 O at 1.96–2.10 Å
W ×1; neighbours 4 O at 1.90–1.92 Å
W ×1; neighbours 4 O at 1.77–1.91 Å
W ×1; neighbours 4 O at 1.76–2.03 Å
O ×1; neighbours 2 W at 1.90–1.96 Å, 3 K at 2.89–2.97 Å
O ×1; neighbours 2 W at 1.91–2.02 Å, 2 K at 2.56–2.58 Å
O ×1; neighbours 2 W at 1.90–1.97 Å, 3 K at 2.76–3.01 Å
O ×1; neighbours 2 W at 1.92–2.01 Å, 2 K at 2.59 Å
O ×1; neighbours 1 W at 1.76 Å, 3 K at 2.53–2.85 Å
O ×1; neighbours 1 W at 1.77 Å, 4 K at 2.65–3.15 Å
O ×1; neighbours 2 W at 1.84–2.10 Å, 3 K at 2.79–3.44 Å
O ×1; neighbours 2 W at 1.87–2.03 Å, 3 K at 2.79–3.19 Å
O ×1; neighbours 2 W at 1.89–2.03 Å, 3 K at 2.74–3.44 Å
O ×1; neighbours 2 W at 1.91–1.98 Å, 3 K at 2.58–3.43 Å
Volume 149.8 Å³ per formula unit, formation energy -1.767 eV/atom

TmTaO4
Space group P2_1/c (No. 14), 24 atoms in the conventional cell
Cell: a = 7.432 Å, b = 5.255 Å, c = 7.480 Å, β = 97.81 °
Tm ×4; neighbours 8 O at 2.19–2.80 Å
Ta ×4; neighbours 6 O at 1.90–2.06 Å
O ×4; neighbours 2 Ta at 1.96–2.06 Å, 1 Tm at 2.44 Å
O ×4; neighbours 2 Ta at 1.94–2.04 Å, 1 Tm at 2.27 Å
O ×4; neighbours 1 Ta at 1.90 Å, 3 Tm at 2.23–2.80 Å
O ×4; neighbours 1 Ta at 2.03 Å, 3 Tm at 2.19–2.49 Å
Volume 72.4 Å³ per formula unit, formation energy -3.553 eV/atom

Hf5FeSb2
Space group I4/mcm (No. 140), 32 atoms in the conventional cell
Cell: a = 10.809 Å, c = 5.527 Å
Hf ×16; neighbours 2 Fe at 2.71 Å, 4 Sb at 2.89–3.27 Å, 9 Hf at 3.17–3.58 Å
Hf ×4; neighbours 10 Hf at 2.76–3.58 Å, 4 Sb at 2.86 Å
Fe ×4; neighbours 8 Hf at 2.71 Å, 2 Fe at 2.76 Å
Sb ×8; neighbours 10 Hf at 2.86–3.27 Å
Volume 161.4 Å³ per formula unit, formation energy -0.542 eV/atom


## Crystal structures (±0.03 eV/atom)

Ce2Sm2O7
Space group Fd-3m (No. 227), 88 atoms in the conventional cell, origin choice 2
Cell: a = 10.913 Å
Ce ×16 at 0.5000 0.5000 0.5000; neighbours 6 O at 2.22 Å
Sm ×16 at 0.2500 0.7500 0.5000; neighbours 8 O at 2.36–2.53 Å
O ×48 at 0.5998 0.8750 0.8750; neighbours 2 Ce at 2.22 Å, 2 Sm at 2.53 Å
O ×8 at 0.3750 0.8750 0.3750; neighbours 4 Sm at 2.36 Å
Volume 162.5 Å³ per formula unit, formation energy -3.691 eV/atom
Same arrangement of atoms: Ho2Zr2O7, Dy2Zr2O7, Ho2Ti2O7, Gd2Zr2O7

ZnEu2WO6
Space group Fm-3m (No. 225), 40 atoms in the conventional cell
Cell: a = 7.908 Å
Eu ×8 at 0.2500 0.2500 0.2500; neighbours 12 O at 2.80 Å
Zn ×4 at 0.0000 0.5000 0.5000; neighbours 6 O at 2.05 Å
W ×4 at 0.5000 0.5000 0.5000; neighbours 6 O at 1.91 Å
O ×24 at 0.2590 0.5000 0.5000; neighbours 1 W at 1.91 Å, 1 Zn at 2.05 Å, 4 Eu at 2.80 Å
Volume 123.6 Å³ per formula unit, formation energy -2.726 eV/atom
Same arrangement of atoms: Rb2TlAlI6, Rb2AuAsI6, Rb2TlSbF6, Cs2NaCrCl6

ReC2I2O2
Space group R-3 (No. 148), 63 atoms in the conventional cell
Cell: a = 6.833 Å, c = 36.458 Å
Re ×6 at 0.3333 0.6667 0.7598; neighbours 3 C at 1.92 Å, 3 I at 2.82 Å
Re ×3 at 0.0000 0.0000 0.0000; neighbours 6 I at 2.71 Å
C ×18 at 0.2270 0.9881 0.8775; neighbours 1 O at 1.15 Å, 1 Re at 1.92 Å
I ×18 at 0.6509 0.6635 0.7110; neighbours 2 Re at 2.71–2.82 Å
O ×18 at 0.3111 0.2799 0.8056; neighbours 1 C at 1.15 Å
Volume 163.8 Å³ per formula unit, formation energy -0.541 eV/atom

MgCuSi2O6
Space group Pbca (No. 61), 80 atoms in the conventional cell
Cell: a = 5.220 Å, b = 18.119 Å, c = 8.863 Å
Mg ×8 at 0.1053 0.1250 0.1541; neighbours 6 O at 2.01–2.18 Å
Cu ×8 at 0.8875 0.6254 0.9939; neighbours 5 O at 1.91–2.31 Å
Si ×8 at 0.0868 0.7247 0.6627; neighbours 4 O at 1.60–1.65 Å
Si ×8 at 0.2277 0.0253 0.8376; neighbours 4 O at 1.61–1.64 Å
O ×8 at 0.4140 0.1870 0.4991; neighbours 1 Si at 1.60 Å, 1 Cu at 1.93 Å, 1 Mg at 2.03 Å
O ×8 at 0.8056 0.4319 0.0106; neighbours 1 Si at 1.61 Å, 1 Cu at 1.91 Å, 1 Mg at 2.07 Å
O ×8 at 0.2251 0.5642 0.3412; neighbours 1 Si at 1.62 Å, 1 Cu at 2.02 Å, 2 Mg at 2.05–2.18 Å
O ×8 at 0.4358 0.4498 0.2085; neighbours 2 Si at 1.64 Å
O ×8 at 0.4242 0.3129 0.6684; neighbours 1 Si at 1.60 Å, 2 Mg at 2.01–2.15 Å, 1 Cu at 2.15 Å
O ×8 at 0.6384 0.1922 0.7731; neighbours 2 Si at 1.64 Å, 1 Cu at 2.31 Å
Volume 104.8 Å³ per formula unit, formation energy -2.731 eV/atom